Relaxed crystal structure (computed, ±0.05 eV/atom)

### NiGa2N3
Space group Cmc2_1 (No. 36), 24 atoms in the conventional cell
Cell: a = 9.529 Å, b = 5.496 Å, c = 5.149 Å
Ga ×8 at 0.6669 0.6661 0.9939; neighbours 4 N at 1.94–1.95 Å
Ni ×4 at 0.0000 0.6618 0.9927; neighbours 4 N at 1.92–1.94 Å
N ×8 at 0.6662 0.6673 0.3711; neighbours 3 Ga at 1.94 Å, 1 Ni at 1.94 Å
N ×4 at 0.0000 0.6661 0.3653; neighbours 2 Ni at 1.92 Å, 2 Ga at 1.95 Å
Volume 67.4 Å³ per formula unit, formation energy -0.102 eV/atom